WTeS polymorphs (calculated, from a machine-learned potential, ±1.9 kJ/mol)

A) P3m1, 103.0 Å³ per formula unit, energy above the lowest 6.7 kJ/mol; a = 3.321 Å, c = 21.569 Å
   Te: 3 W at 2.69 Å
   W: 0 to 6 S at 2.44 Å, 0 to 6 Te at 2.69 Å, 0 to 6 W at 3.32 Å
   S: 3 W at 2.44 Å
B) P3m1, 85.0 Å³ per formula unit, energy above the lowest 0.9 kJ/mol; a = 3.320 Å, c = 35.639 Å
   Te: 3 W at 2.69 Å
   W: 0 to 6 S at 2.44 Å, 0 to 6 Te at 2.69 Å, 0 to 6 W at 3.32 Å
   S: 3 W at 2.44 Å
C) P3m1, 84.9 Å³ per formula unit, energy above the lowest 0.7 kJ/mol; a = 3.322 Å, c = 35.557 Å
   Te: 3 W at 2.69 Å
   W: 0 to 6 S at 2.44 Å, 0 to 6 Te at 2.69 Å, 0 to 6 W at 3.32 Å
   S: 3 W at 2.44 Å
D) P-3m1, 82.3 Å³ per formula unit, energy above the lowest 1.4 kJ/mol; a = 3.320 Å, c = 34.476 Å
   Te: 3 W at 2.69 Å
   W: 0 to 6 Te at 2.69 Å, 0 to 6 W at 3.32 Å, 0 to 6 S at 2.44 Å
   S: 3 W at 2.44 Å
E) P-3m1, 87.7 Å³ per formula unit, energy above the lowest 0.0 kJ/mol; a = 3.320 Å, c = 36.732 Å
   Te: 3 W at 2.69 Å
   W: 0 to 6 S at 2.44 Å, 0 to 6 Te at 2.69 Å, 0 to 6 W at 3.32 Å
   S: 3 W at 2.44 Å

XeF6 polymorphs (±5 kJ/mol)

1) Pna2_1, 105.9 Å³ per formula unit, energy above the lowest 1.9 kJ/mol
   Xe: 6 to 7 F at 1.83–2.46 Å
   F: 1 to 2 Xe at 1.83–2.46 Å
2) C2/c, 102.8 Å³ per formula unit, energy above the lowest 0.3 kJ/mol
   Xe: 6 to 7 F at 1.83–2.42 Å
   F: 1 to 2 Xe at 1.83–2.42 Å
3) P2_1/c, 102.6 Å³ per formula unit, energy above the lowest 0.0 kJ/mol
   Xe: 6 to 7 F at 1.83–2.44 Å
   F: 1 to 2 Xe at 1.83–2.44 Å

XeSbO2F7 polymorphs (±7 meV/atom)

A) P1, 171.5 Å³ per formula unit, energy above the lowest 2 meV/atom; a = 8.823 Å, b = 8.832 Å, c = 8.837 Å, α = 93.0 °, β = 93.0 °, γ = 92.9 °
   Sb: 6 F at 1.85–1.93 Å
   Xe: 2 O at 1.73 Å, 1 to 2 F at 1.87–2.45 Å
   O: 1 Xe at 1.73 Å
   F: 0 to 1 Sb at 1.85–1.93 Å, 0 to 1 Xe at 1.87–2.45 Å
B) P2_1/c, 172.0 Å³ per formula unit, energy above the lowest 0 meV/atom; a = 10.100 Å, b = 5.656 Å, c = 12.062 Å, β = 93.1 °
   Sb: 6 F at 1.86–1.91 Å
   Xe: 2 O at 1.73 Å, 1 F at 1.87 Å
   O: 1 Xe at 1.73 Å
   F: 0 to 1 Sb at 1.86–1.91 Å, 0 to 1 Xe at 1.87 Å